Crystal structures of Zr4Sn3 (computed, ±5 kJ/mol)

a) P-1, 159.7 Å³ per formula unit, relative energy 20.8 kJ/mol; a = 5.617 Å, b = 8.218 Å, c = 8.237 Å, α = 60.7 °, β = 74.7 °, γ = 80.1 °
   Zr (0.292, 0.362, 0.588): 5 Sn at 2.95–3.14 Å, 9 Zr at 3.08–4.18 Å
   Zr (0.734, 0.898, 0.587): 5 Sn at 2.99–3.21 Å, 9 Zr at 3.14–4.34 Å
   Zr (0.223, 0.668, 0.730): 4 Sn at 2.92–3.07 Å, 9 Zr at 3.15–4.25 Å
   Zr (0.712, 0.444, 0.858): 5 Sn at 2.98–3.21 Å, 9 Zr at 3.15–4.34 Å
   Sn (0.813, 0.209, 0.661): 7 Zr at 2.92–3.14 Å, 2 Sn at 3.30–3.47 Å
   Sn (0.286, 0.956, 0.849): 5 Zr at 2.95–3.21 Å, 5 Sn at 3.24–3.47 Å
   Sn (0.213, 0.267, 0.005): 7 Zr at 2.94–3.21 Å, 3 Sn at 3.24–3.31 Å

b) P6_3/m, 156.0 Å³ per formula unit, relative energy 0.0 kJ/mol; a = 8.290 Å, c = 5.241 Å
   Zr (0.784, 0.762, 0.250): 5 Sn at 2.88–3.15 Å, 9 Zr at 3.18–4.30 Å
   Zr (0.333, 0.667, 0.750): 9 Sn at 3.01–3.29 Å, 9 Zr at 3.18–4.30 Å
   Sn (0.074, 0.622, 0.250): 8 Zr at 2.88–3.29 Å, 4 Sn at 3.16–3.45 Å

Crystal structures of Zr5Ir3

1) P6_122, 153.8 Å³ per formula unit, relative energy 0.0 kJ/mol; a = 7.883 Å, c = 17.143 Å
   Zr (0.237, 0.231, 0.827): 5 Ir at 2.71–3.62 Å, 10 Zr at 3.16–3.54 Å
   Zr (0.345, 0.691, 0.750): 6 Ir at 2.76–2.94 Å, 9 Zr at 2.92–3.87 Å
   Zr (0.247, 0.000, 0.000): 5 Ir at 2.74–2.87 Å, 10 Zr at 3.27–3.79 Å
   Zr (0.371, 0.742, 0.250): 6 Ir at 2.74–2.94 Å, 9 Zr at 2.92–3.87 Å
   Ir (0.415, 0.395, 0.023): 9 Zr at 2.74–3.62 Å, 1 Ir at 2.95 Å
   Ir (0.389, 0.000, 0.500): 9 Zr at 2.71–3.01 Å, 2 Ir at 2.95 Å

2) P6_3/mcm, 152.2 Å³ per formula unit, relative energy 0.4 kJ/mol; a = 8.008 Å, c = 5.481 Å
   Zr (0.333, 0.667, 0.500): 8 Zr at 2.74–3.39 Å, 6 Ir at 2.81 Å
   Zr (0.758, 0.000, 0.250): 5 Ir at 2.79–3.02 Å, 10 Zr at 3.36–3.39 Å
   Ir (0.399, 0.000, 0.250): 9 Zr at 2.79–3.02 Å, 2 Ir at 3.18 Å

Crystal structures of Zr5Ni4Al (±1.5 kcal/mol)

a) P-4n2, 169.6 Å³ per formula unit, relative energy 8.8 kcal/mol; a = 7.162 Å, c = 6.612 Å
   Zr (0.818, 0.318, 0.250): 6 Ni at 2.66–2.69 Å, 2 Al at 3.10 Å, 9 Zr at 3.10–3.93 Å
   Zr (0.343, 0.157, 0.250): 6 Ni at 2.63–2.77 Å, 9 Zr at 3.17–3.93 Å, 2 Al at 3.17 Å
   Zr (0.500, 0.500, 0.000): 4 Ni at 2.82 Å, 8 Zr at 3.10–3.17 Å, 2 Al at 3.31 Å
   Al (0.500, 0.500, 0.500): 4 Ni at 2.84 Å, 10 Zr at 3.10–3.31 Å
   Ni (0.625, 0.127, 0.968): 2 Ni at 2.55–2.89 Å, 7 Zr at 2.63–2.82 Å, 1 Al at 2.84 Å

b) P4_2/m, 169.5 Å³ per formula unit, relative energy 0.0 kcal/mol; a = 7.168 Å, c = 6.600 Å
   Zr (0.854, 0.686, 0.000): 6 Ni at 2.66–2.77 Å, 2 Al at 2.98 Å, 9 Zr at 3.30–4.07 Å
   Zr (0.500, 0.500, 0.750): 4 Ni at 2.77 Å, 10 Zr at 3.30 Å
   Zr (0.689, 0.150, 0.000): 6 Ni at 2.64–2.75 Å, 2 Al at 2.97 Å, 9 Zr at 3.30–4.07 Å
   Al (0.000, 0.000, 0.250): 4 Ni at 2.88 Å, 8 Zr at 2.97 Å
   Ni (0.133, 0.621, 0.745): 1 Ni at 2.58 Å, 7 Zr at 2.64–2.77 Å, 1 Al at 2.88 Å